Relaxed crystal structures (calculated, from a machine-learned potential, ±1.2 kcal/mol per atom)

### ZrN
Space group P6_3/mmc (No. 194), 4 atoms in the conventional cell
Cell: a = 3.174 Å, c = 5.658 Å
Zr ×2 at 0.0000 0.0000 0.0000; neighbours 6 N at 2.32 Å
N ×2 at 0.6667 0.3333 0.7500; neighbours 6 Zr at 2.32 Å
Volume 24.7 Å³ per formula unit, formation energy -69 kcal/mol

### Na
Space group P6_3/mmc (No. 194), 2 atoms in the conventional cell
Cell: a = 3.739 Å, c = 6.109 Å
Na ×2 at 0.3333 0.6667 0.2500; neighbours 12 Na at 3.74 Å
Volume 36.9 Å³ per formula unit, formation energy 0 kcal/mol